Crystal structures (computed, ±0.03 eV per atom)

### Na2Ti7O15
Space group Cm (No. 8), 96 atoms in the conventional cell
Cell: a = 15.037 Å, b = 3.733 Å, c = 21.159 Å, β = 96.49 °
Na ×2 at 0.0127 0.0000 0.0252; neighbours 4 O at 2.46–2.53 Å
Na ×2 at 0.4427 0.5000 0.8261; neighbours 6 O at 2.47–2.96 Å
Na ×2 at 0.4652 0.5000 0.3948; neighbours 8 O at 2.47–3.04 Å
Na ×2 at 0.0314 0.0000 0.5909; neighbours 4 O at 2.45–2.53 Å
Ti ×2 at 0.3569 0.0000 0.1000; neighbours 6 O at 1.73–2.21 Å
Ti ×2 at 0.1434 0.5000 0.9010; neighbours 6 O at 1.77–2.21 Å
Ti ×2 at 0.1211 0.5000 0.3259; neighbours 6 O at 1.80–2.16 Å
Ti ×2 at 0.3767 0.0000 0.6702; neighbours 6 O at 1.83–2.12 Å
Ti ×2 at 0.2413 0.5000 0.1867; neighbours 6 O at 1.72–2.34 Å
Ti ×2 at 0.2537 0.0000 0.8124; neighbours 6 O at 1.73–2.25 Å
Ti ×2 at 0.2748 0.0000 0.3822; neighbours 6 O at 1.73–2.25 Å
Ti ×2 at 0.2218 0.5000 0.6155; neighbours 6 O at 1.76–2.21 Å
Ti ×2 at 0.1988 0.5000 0.0430; neighbours 6 O at 1.76–2.20 Å
Ti ×2 at 0.3093 0.0000 0.9558; neighbours 6 O at 1.81–2.16 Å
Ti ×2 at 0.1661 0.5000 0.4718; neighbours 6 O at 1.77–2.19 Å
Ti ×2 at 0.3310 0.0000 0.5253; neighbours 6 O at 1.80–2.23 Å
Ti ×2 at 0.3995 0.0000 0.2412; neighbours 6 O at 1.81–2.18 Å
Ti ×2 at 0.1004 0.5000 0.7550; neighbours 6 O at 1.80–2.16 Å
O ×2 at 0.3208 0.5000 0.0979; neighbours 4 Ti at 1.94–2.34 Å
O ×2 at 0.1820 0.0000 0.9000; neighbours 4 Ti at 1.96–2.25 Å
O ×2 at 0.3752 0.0000 0.4495; neighbours 2 Ti at 1.80–1.96 Å, 2 Na at 2.65 Å
O ×2 at 0.1233 0.5000 0.5504; neighbours 2 Ti at 1.85–1.90 Å, 2 Na at 2.53 Å
O ×2 at 0.0723 0.5000 0.4128; neighbours 2 Ti at 1.77–2.06 Å, 2 Na at 2.47 Å
O ×2 at 0.4253 0.0000 0.5883; neighbours 2 Ti at 1.83–1.96 Å, 2 Na at 2.45 Å
O ×2 at 0.3398 0.0000 0.3200; neighbours 2 Ti at 1.73–1.98 Å, 2 Na at 2.98 Å
O ×2 at 0.1557 0.5000 0.6789; neighbours 2 Ti at 1.76–1.89 Å
O ×2 at 0.2039 0.0000 0.4705; neighbours 4 Ti at 1.95–2.25 Å
O ×2 at 0.2953 0.5000 0.5307; neighbours 4 Ti at 1.95–2.21 Å
O ×2 at 0.1492 0.5000 0.1144; neighbours 2 Ti at 1.76–1.94 Å
O ×2 at 0.3535 0.0000 0.8799; neighbours 2 Ti at 1.81–1.95 Å, 2 Na at 2.63 Å
O ×2 at 0.1800 0.5000 0.2506; neighbours 2 Ti at 1.72–1.91 Å
O ×2 at 0.3199 0.0000 0.7508; neighbours 2 Ti at 1.73–1.99 Å, 2 Na at 2.96 Å
O ×2 at 0.2429 0.5000 0.3912; neighbours 4 Ti at 1.94–2.17 Å
O ×2 at 0.2544 0.0000 0.6094; neighbours 4 Ti at 1.94–2.23 Å
O ×2 at 0.4471 0.0000 0.1588; neighbours 2 Ti at 1.73–1.96 Å
O ×2 at 0.0501 0.5000 0.8421; neighbours 2 Ti at 1.77–2.07 Å, 2 Na at 2.47 Å
O ×2 at 0.2766 0.0000 0.1762; neighbours 4 Ti at 1.96–2.18 Å
O ×2 at 0.2211 0.5000 0.8209; neighbours 4 Ti at 1.94–2.16 Å
O ×2 at 0.2307 0.0000 0.0354; neighbours 4 Ti at 1.94–2.21 Å
O ×2 at 0.2747 0.5000 0.9599; neighbours 4 Ti at 1.94–2.21 Å
O ×2 at 0.0072 0.5000 0.2890; neighbours 2 Ti at 1.80 Å, 2 Na at 3.04 Å
O ×2 at 0.4873 0.0000 0.7160; neighbours 2 Ti at 1.80–1.83 Å
O ×2 at 0.3674 0.5000 0.2334; neighbours 3 Ti at 1.93–2.04 Å
O ×2 at 0.1272 0.0000 0.7664; neighbours 3 Ti at 1.92–2.04 Å
O ×2 at 0.1482 0.0000 0.3371; neighbours 3 Ti at 1.92–2.03 Å
O ×2 at 0.3484 0.5000 0.6639; neighbours 3 Ti at 1.92–2.06 Å
O ×2 at 0.4050 0.0000 0.0197; neighbours 2 Ti at 1.86–1.92 Å, 2 Na at 2.46 Å
O ×2 at 0.0992 0.5000 0.9797; neighbours 2 Ti at 1.86–1.89 Å, 2 Na at 2.53 Å
Volume 295.0 Å³ per formula unit, formation energy -75.08 eV per formula unit

---

### NaTi2O4
Space group Imm2 (No. 44), 14 atoms in the conventional cell
Cell: a = 3.384 Å, b = 4.045 Å, c = 12.139 Å
Na ×2 at 0.5000 0.0000 0.7802; neighbours 9 O at 2.27–3.03 Å
Ti ×2 at 0.5000 0.5000 0.5904; neighbours 5 O at 1.88–2.02 Å, 2 Ti at 2.80 Å
Ti ×2 at 0.0000 0.5000 0.9311; neighbours 5 O at 1.87–2.02 Å, 2 Ti at 2.80 Å
O ×2 at 0.5000 0.0000 0.5874; neighbours 3 Ti at 1.90–2.02 Å, 1 Na at 2.34 Å
O ×2 at 0.5000 0.5000 0.8656; neighbours 2 Ti at 1.87 Å, 2 Na at 2.27 Å
O ×2 at 0.0000 0.5000 0.6576; neighbours 2 Ti at 1.88 Å, 4 Na at 3.03 Å
O ×2 at 0.0000 0.0000 0.9310; neighbours 3 Ti at 1.93–2.02 Å, 2 Na at 2.49 Å
Volume 83.1 Å³ per formula unit, formation energy -20.10 eV per formula unit

---

### Na2Ti7O15
Space group P-1 (No. 2), 96 atoms in the conventional cell
Cell: a = 7.462 Å, b = 7.761 Å, c = 21.133 Å, α = 96.23 °, β = 90.00 °, γ = 103.91 °
Na ×2 at 0.2664 0.0658 0.6034; neighbours 6 O at 2.48–2.99 Å
Na ×2 at 0.7666 0.0657 0.5929; neighbours 4 O at 2.45–2.54 Å
Na ×2 at 0.7472 0.9903 0.9874; neighbours 4 O at 2.44–2.47 Å
Na ×2 at 0.7805 0.1239 0.1778; neighbours 7 O at 2.44–3.04 Å
Ti ×2 at 0.5494 0.1974 0.7570; neighbours 6 O at 1.80–2.19 Å
Ti ×2 at 0.0500 0.1988 0.7569; neighbours 6 O at 1.81–2.14 Å
Ti ×2 at 0.0723 0.2838 0.9004; neighbours 6 O at 1.75–2.22 Å
Ti ×2 at 0.5705 0.2860 0.9008; neighbours 6 O at 1.75–2.21 Å
Ti ×2 at 0.0612 0.2462 0.3276; neighbours 6 O at 1.81–2.15 Å
Ti ×2 at 0.5616 0.2466 0.3280; neighbours 6 O at 1.82–2.14 Å
Ti ×2 at 0.5838 0.3357 0.4733; neighbours 6 O at 1.80–2.21 Å
Ti ×2 at 0.0840 0.3356 0.4730; neighbours 6 O at 1.80–2.19 Å
Ti ×2 at 0.3778 0.5098 0.8124; neighbours 6 O at 1.72–2.28 Å
Ti ×2 at 0.8772 0.5089 0.8128; neighbours 6 O at 1.72–2.29 Å
Ti ×2 at 0.1110 0.4451 0.6166; neighbours 6 O at 1.75–2.23 Å
Ti ×2 at 0.6116 0.4451 0.6169; neighbours 6 O at 1.74–2.23 Å
Ti ×2 at 0.9039 0.6095 0.9561; neighbours 6 O at 1.78–2.15 Å
Ti ×2 at 0.4005 0.6095 0.9555; neighbours 6 O at 1.77–2.22 Å
O ×2 at 0.5112 0.1038 0.8417; neighbours 2 Ti at 1.75–2.00 Å, 1 Na at 2.45 Å
O ×2 at 0.0405 0.1011 0.8419; neighbours 2 Ti at 1.75–2.02 Å, 1 Na at 2.44 Å
O ×2 at 0.0492 0.1941 0.9809; neighbours 2 Ti at 1.88–1.90 Å, 2 Na at 2.44–2.46 Å
O ×2 at 0.5481 0.1951 0.9803; neighbours 2 Ti at 1.88 Å, 2 Na at 2.44–2.47 Å
O ×2 at 0.9909 0.0234 0.2855; neighbours 2 Ti at 1.81 Å, 1 Na at 3.04 Å
O ×2 at 0.5198 0.0222 0.2863; neighbours 2 Ti at 1.80–1.82 Å
O ×2 at 0.8133 0.2537 0.7668; neighbours 3 Ti at 1.92–2.06 Å
O ×2 at 0.3159 0.2621 0.7651; neighbours 3 Ti at 1.93–2.02 Å
O ×2 at 0.5349 0.1487 0.4120; neighbours 2 Ti at 1.80–2.00 Å, 2 Na at 2.45–2.48 Å
O ×2 at 0.0394 0.1484 0.4118; neighbours 2 Ti at 1.80–2.00 Å, 2 Na at 2.45–2.48 Å
O ×2 at 0.3409 0.3633 0.9014; neighbours 4 Ti at 1.95–2.28 Å
O ×2 at 0.8394 0.3573 0.9007; neighbours 4 Ti at 1.95–2.29 Å
O ×2 at 0.5622 0.2474 0.5503; neighbours 2 Ti at 1.82–1.93 Å, 2 Na at 2.54–2.64 Å
O ×2 at 0.0615 0.2476 0.5500; neighbours 2 Ti at 1.82–1.93 Å, 2 Na at 2.54–2.64 Å
O ×2 at 0.0761 0.3114 0.6789; neighbours 2 Ti at 1.75–1.94 Å, 1 Na at 2.97 Å
O ×2 at 0.5803 0.3130 0.6793; neighbours 2 Ti at 1.74–1.94 Å, 1 Na at 2.99 Å
O ×2 at 0.3256 0.3024 0.3349; neighbours 3 Ti at 1.91–2.06 Å
O ×2 at 0.8256 0.3026 0.3380; neighbours 3 Ti at 1.92–2.03 Å
O ×2 at 0.6114 0.4443 0.8220; neighbours 4 Ti at 1.94–2.19 Å
O ×2 at 0.1095 0.4382 0.8221; neighbours 4 Ti at 1.96–2.14 Å
O ×2 at 0.3526 0.4097 0.4697; neighbours 4 Ti at 1.95–2.23 Å
O ×2 at 0.8522 0.4093 0.4698; neighbours 4 Ti at 1.95–2.23 Å
O ×2 at 0.0590 0.3005 0.1183; neighbours 2 Ti at 1.78–1.93 Å, 1 Na at 2.60 Å
O ×2 at 0.5904 0.2976 0.1178; neighbours 2 Ti at 1.77–1.95 Å, 1 Na at 2.59 Å
O ×2 at 0.1353 0.5405 0.9633; neighbours 4 Ti at 1.93–2.22 Å
O ×2 at 0.6363 0.5456 0.9609; neighbours 4 Ti at 1.94–2.22 Å
O ×2 at 0.6010 0.3595 0.2495; neighbours 2 Ti at 1.72–1.95 Å, 1 Na at 2.83 Å
O ×2 at 0.0803 0.3641 0.2501; neighbours 2 Ti at 1.72–1.95 Å, 1 Na at 2.86 Å
O ×2 at 0.3778 0.5099 0.6094; neighbours 4 Ti at 1.94–2.21 Å
O ×2 at 0.8773 0.5105 0.6090; neighbours 4 Ti at 1.94–2.19 Å
Volume 295.2 Å³ per formula unit, formation energy -75.15 eV per formula unit

---

### Na4TiO4
Space group Cmcm (No. 63), 36 atoms in the conventional cell
Cell: a = 8.738 Å, b = 8.592 Å, c = 6.663 Å
Na ×8 at 0.8368 0.5000 0.0000; neighbours 4 O at 2.23–2.28 Å
Na ×8 at 0.6523 0.2881 0.2500; neighbours 4 O at 2.33–2.47 Å
Ti ×4 at 0.5000 0.3298 0.7500; neighbours 4 O at 1.82–1.84 Å
O ×8 at 0.6774 0.5586 0.2500; neighbours 1 Ti at 1.82 Å, 4 Na at 2.23–2.47 Å
O ×8 at 0.5000 0.2067 0.5243; neighbours 1 Ti at 1.84 Å, 4 Na at 2.28–2.37 Å
Volume 125.1 Å³ per formula unit, formation energy -20.63 eV per formula unit

---

### Na2Ti12O25
Space group P1 (No. 1), 78 atoms in the conventional cell
Cell: a = 7.461 Å, b = 9.944 Å, c = 14.468 Å, α = 75.12 °, β = 89.98 °, γ = 67.99 °
Na: neighbours 4 to 6 O at 2.36–3.01 Å
Ti: neighbours 6 O at 1.73–2.30 Å
O: neighbours 2 to 4 Ti at 1.73–2.30 Å, 0 to 2 Na at 2.36–3.01 Å
Volume 478.1 Å³ per formula unit, formation energy -123.98 eV per formula unit

---

### Na2Ti4O9
Space group P1 (No. 1), 90 atoms in the conventional cell
Cell: a = 8.783 Å, b = 10.543 Å, c = 12.279 Å, α = 101.36 °, β = 110.74 °, γ = 90.00 °
Na: neighbours 6 to 8 O at 2.21–2.88 Å
Ti: neighbours 6 O at 1.78–2.30 Å, 0 to 1 Ti at 2.90 Å
O: neighbours 2 to 3 Ti at 1.78–2.30 Å, 0 to 4 Na at 2.21–2.88 Å
Volume 173.2 Å³ per formula unit, formation energy -45.70 eV per formula unit

---

### Na4Ti7O16
Space group Pm (No. 6), 27 atoms in the conventional cell
Cell: a = 6.145 Å, b = 5.999 Å, c = 8.907 Å, β = 93.94 °
Na ×1 at 0.2406 0.5000 0.3683; neighbours 4 O at 2.12–2.15 Å
Na ×1 at 0.2174 0.0000 0.1205; neighbours 4 O at 2.22–2.26 Å
Na ×1 at 0.7784 0.0000 0.8790; neighbours 4 O at 2.23–2.27 Å
Na ×1 at 0.7595 0.5000 0.6305; neighbours 4 O at 2.11–2.16 Å
Ti ×2 at 0.7297 0.7451 0.2479; neighbours 6 O at 1.81–2.15 Å
Ti ×1 at 0.5048 0.5000 0.9999; neighbours 6 O at 1.93–1.99 Å
Ti ×2 at 0.2665 0.7448 0.7558; neighbours 6 O at 1.78–2.21 Å
Ti ×1 at 0.0269 0.0000 0.4977; neighbours 6 O at 1.84–2.17 Å
Ti ×1 at 0.5229 0.0000 0.5013; neighbours 6 O at 1.85–2.12 Å
O ×1 at 0.5135 0.0000 0.2790; neighbours 3 Ti at 1.98–2.06 Å, 1 Na at 2.22 Å
O ×1 at 0.9426 0.0000 0.2774; neighbours 3 Ti at 1.99–2.02 Å, 1 Na at 2.26 Å
O ×1 at 0.5047 0.5000 0.2231; neighbours 3 Ti at 1.99–2.02 Å, 1 Na at 2.14 Å
O ×1 at 0.9096 0.5000 0.2850; neighbours 2 Ti at 1.86 Å, 1 Na at 2.12 Å
O ×2 at 0.7153 0.2666 0.0447; neighbours 2 Ti at 1.81–1.93 Å, 1 Na at 2.23 Å
O ×2 at 0.2836 0.2658 0.9560; neighbours 2 Ti at 1.78–1.98 Å, 1 Na at 2.22 Å
O ×1 at 0.0875 0.5000 0.7180; neighbours 2 Ti at 1.85 Å, 1 Na at 2.11 Å
O ×1 at 0.0537 0.0000 0.7220; neighbours 3 Ti at 1.99–2.02 Å, 1 Na at 2.27 Å
O ×1 at 0.4818 0.0000 0.7186; neighbours 3 Ti at 1.97–2.06 Å, 1 Na at 2.24 Å
O ×1 at 0.4938 0.5000 0.7766; neighbours 3 Ti at 1.99–2.03 Å, 1 Na at 2.16 Å
O ×2 at 0.2459 0.7907 0.5090; neighbours 3 Ti at 1.84–2.21 Å, 1 Na at 2.15 Å
O ×2 at 0.7398 0.2117 0.4878; neighbours 3 Ti at 1.85–2.17 Å, 1 Na at 2.14 Å
Volume 327.6 Å³ per formula unit, formation energy -80.25 eV per formula unit

---

### Na4Ti5O12
Space group P-1 (No. 2), 42 atoms in the conventional cell
Cell: a = 5.884 Å, b = 6.325 Å, c = 13.223 Å, α = 95.88 °, β = 96.38 °, γ = 90.01 °
Na ×2 at 0.2211 0.5887 0.8842; neighbours 6 O at 2.33–2.82 Å
Na ×2 at 0.7008 0.6683 0.8024; neighbours 5 O at 2.27–2.41 Å
Na ×2 at 0.1560 0.4112 0.6247; neighbours 8 O at 2.32–3.02 Å
Na ×2 at 0.6540 0.3985 0.6120; neighbours 7 O at 2.36–2.66 Å
Ti ×2 at 0.7480 0.9798 0.9919; neighbours 6 O at 1.86–2.08 Å
Ti ×2 at 0.9515 0.1605 0.8113; neighbours 6 O at 1.71–2.35 Å
Ti ×2 at 0.4543 0.1608 0.8112; neighbours 6 O at 1.71–2.35 Å
Ti ×2 at 0.6482 0.9000 0.5850; neighbours 6 O at 1.89–2.05 Å
Ti ×2 at 0.1468 0.9017 0.5888; neighbours 6 O at 1.91–2.04 Å
O ×2 at 0.7279 0.2263 0.9113; neighbours 3 Ti at 1.97 Å, 1 Na at 2.82 Å
O ×2 at 0.2274 0.2299 0.9091; neighbours 3 Ti at 1.95–1.98 Å, 1 Na at 2.33 Å
O ×2 at 0.9764 0.8773 0.9138; neighbours 3 Ti at 1.86–2.35 Å, 2 Na at 2.35–2.37 Å
O ×2 at 0.4806 0.8773 0.9138; neighbours 3 Ti at 1.86–2.35 Å, 2 Na at 2.35–2.37 Å
O ×2 at 0.9389 0.3985 0.7605; neighbours 1 Ti at 1.71 Å, 4 Na at 2.27–2.44 Å
O ×2 at 0.4415 0.3988 0.7604; neighbours 1 Ti at 1.71 Å, 4 Na at 2.27–2.44 Å
O ×2 at 0.1827 0.0094 0.7299; neighbours 3 Ti at 1.91–2.01 Å, 1 Na at 3.02 Å
O ×2 at 0.6827 0.0035 0.7309; neighbours 3 Ti at 1.96–2.01 Å, 1 Na at 2.41 Å
O ×2 at 0.8965 0.7097 0.5910; neighbours 2 Ti at 1.89–1.91 Å, 3 Na at 2.47–2.86 Å
O ×2 at 0.3986 0.7098 0.5892; neighbours 2 Ti at 1.91 Å, 3 Na at 2.48–2.66 Å
O ×2 at 0.8909 0.1130 0.5639; neighbours 3 Ti at 2.00–2.04 Å, 2 Na at 2.36–2.46 Å
O ×2 at 0.3911 0.1146 0.5647; neighbours 3 Ti at 1.96–2.05 Å, 2 Na at 2.36–2.45 Å
Volume 243.2 Å³ per formula unit, formation energy -62.17 eV per formula unit